Crystal structures (calculated, ±1.2 kcal/mol per atom)

### ScPd
Space group Pm-3m (No. 221), 2 atoms in the conventional cell
Cell: a = 3.275 Å
Sc ×1; neighbours 8 Pd at 2.84 Å, 6 Sc at 3.28 Å
Pd ×1; neighbours 8 Sc at 2.84 Å, 6 Pd at 3.28 Å
Volume 35.1 Å³ per formula unit, formation energy -43 kcal/mol
Same arrangement of atoms: ScCd, IrGa, DyAg, VFe

---

### ScPdSi
Space group Pnma (No. 62), 12 atoms in the conventional cell
Cell: a = 6.511 Å, b = 4.081 Å, c = 7.347 Å
Sc ×4; neighbours 6 Si at 2.85–3.32 Å, 6 Pd at 2.90–3.03 Å, 6 Sc at 3.35–4.08 Å
Si ×4; neighbours 4 Pd at 2.44–2.56 Å, 6 Sc at 2.85–3.32 Å
Pd ×4; neighbours 4 Si at 2.44–2.56 Å, 6 Sc at 2.90–3.03 Å, 2 Pd at 3.27 Å
Volume 48.8 Å³ per formula unit, formation energy -69 kcal/mol

* * *

Crystal structures (±0.05 eV/atom)

Sc6PdTe2
Space group Pnma (No. 62), 36 atoms in the conventional cell
Cell: a = 20.195 Å, b = 3.780 Å, c = 10.664 Å
Sc ×4 at 0.1081 0.2500 0.8105; neighbours 2 Pd at 2.73 Å, 1 Te at 3.00 Å, 11 Sc at 3.10–3.82 Å
Sc ×4 at 0.6580 0.2500 0.9698; neighbours 2 Pd at 2.76 Å, 3 Te at 2.89–2.97 Å, 10 Sc at 3.16–4.15 Å
Sc ×4 at 0.2682 0.2500 0.2368; neighbours 4 Te at 2.89–3.08 Å, 10 Sc at 3.23–3.92 Å, 1 Pd at 3.33 Å
Sc ×4 at 0.9736 0.2500 0.6195; neighbours 3 Pd at 2.80–2.90 Å, 2 Te at 3.02 Å, 11 Sc at 3.35–4.10 Å
Sc ×4 at 0.8629 0.2500 0.9418; neighbours 4 Te at 2.92–2.95 Å, 12 Sc at 3.30–4.15 Å
Sc ×4 at 0.0065 0.2500 0.1123; neighbours 1 Te at 2.92 Å, 12 Sc at 3.06–3.82 Å, 1 Pd at 3.15 Å
Te ×4 at 0.2355 0.2500 0.9549; neighbours 8 Sc at 2.95–3.08 Å
Te ×4 at 0.1259 0.2500 0.2662; neighbours 7 Sc at 2.89–3.02 Å
Pd ×4 at 0.4246 0.2500 0.1364; neighbours 9 Sc at 2.73–3.33 Å
Volume 203.5 Å³ per formula unit, formation energy −0.838 eV/atom

---

Sc2PdTl
Space group Pmm2 (No. 25), 4 atoms in the conventional cell
Cell: a = 3.379 Å, b = 4.778 Å, c = 4.946 Å
Sc ×1 at 0.0000 0.5000 0.1558; neighbours 4 Tl at 2.93–3.06 Å, 4 Pd at 2.96 Å, 6 Sc at 3.26–3.62 Å
Sc ×1 at 0.0000 0.0000 0.6046; neighbours 4 Pd at 2.84–3.15 Å, 4 Tl at 2.94 Å, 6 Sc at 3.26–3.62 Å
Tl ×1 at 0.5000 0.5000 0.6725; neighbours 8 Sc at 2.93–3.06 Å, 2 Pd at 3.08 Å, 2 Tl at 3.38 Å
Pd ×1 at 0.5000 0.0000 0.0671; neighbours 8 Sc at 2.84–3.15 Å, 2 Tl at 3.08 Å, 2 Pd at 3.38 Å
Volume 79.8 Å³ per formula unit, formation energy −0.623 eV/atom

---

Sc2PdZn
Space group Fm-3m (No. 225), 16 atoms in the conventional cell
Cell: a = 6.610 Å
Sc ×8 at 0.2500 0.7500 0.2500; neighbours 4 Pd at 2.86 Å, 4 Zn at 2.86 Å, 6 Sc at 3.31 Å
Zn ×4 at 0.0000 0.0000 0.0000; neighbours 8 Sc at 2.86 Å
Pd ×4 at 0.5000 0.0000 0.0000; neighbours 8 Sc at 2.86 Å
Volume 72.2 Å³ per formula unit, formation energy −0.624 eV/atom
Same arrangement of atoms: Pm2CdGe, Yb2HgSn, Yb2CdSn, Nd2IrAu